# Relaxed crystal structure (computed, machine-learned potential, ±5 kJ/mol per atom)

### Pr3Ni
Space group Pnma (No. 62), 16 atoms in the conventional cell
Cell: a = 7.030 Å, b = 9.905 Å, c = 6.393 Å
Pr ×8 at 0.6755 0.0646 0.8277; neighbours 3 Ni at 2.83–3.50 Å, 12 Pr at 3.55–5.03 Å
Pr ×4 at 0.5327 0.2500 0.3560; neighbours 3 Ni at 2.83–3.82 Å, 12 Pr at 3.64–3.97 Å
Ni ×4 at 0.8848 0.2500 0.5694; neighbours 9 Pr at 2.83–3.82 Å
Volume 111.3 Å³ per formula unit, formation energy -70 kJ/mol